Solid-state reactions, energies at 0 K (calculated)

BaO + ZnBr2 = BaBr2 + ZnO   -227 ± 8 kJ/mol
6 CsF + Al2S3 = 3 Cs2S + 2 AlF3   -143 ± 40 kJ/mol


2 ScI3 + Lu2Te3 → Sc2Te3 + 2 LuI3   -10 ± 9 kcal/mol
2 K2O + HfSe2 → 2 K2Se + HfO2   -172 ± 6 kcal/mol
2 MgS + ZrBr4 → 2 MgBr2 + ZrS2   -38 ± 5 kcal/mol
2 La2Te3 + 3 ZrS2 → 2 La2S3 + 3 ZrTe2   -4 ± 13 kcal/mol
3 BeS + Sr3N2 → Be3N2 + 3 SrS   -234 ± 9 kcal/mol
2 BeI2 + ZrSe2 → 2 BeSe + ZrI4   -11 ± 6 kcal/mol
2 Nd2Te3 + 3 ZrSe2 → 2 Nd2Se3 + 3 ZrTe2   -9 ± 13 kcal/mol
2 Ag3N + 3 SrTe → 3 Ag2Te + Sr3N2   35 ± 11 kcal/mol
2 Li3N + La2Te3 → 3 Li2Te + 2 LaN   -88 ± 10 kcal/mol
3 SrBr2 + Y2O3 → 3 SrO + 2 YBr3   145 ± 5 kcal/mol


2 CdSe + ZrO2 → 2 CdO + ZrSe2
Formation energies (kcal/mol): CdSe -34.7; ZrO2 -262.9; CdO -61.4; ZrSe2 -105.2.
ΔE = 2×(-61.4) + 1×(-105.2) − 2×(-34.7) − 1×(-262.9) ≈ 104 ± 5 kcal/mol

4 LuN + 3 HfSe2 → 2 Lu2Se3 + Hf3N4
Formation energies (kcal/mol): LuN -92.4; HfSe2 -106.2; Lu2Se3 -244.4; Hf3N4 -284.7.
ΔE = 2×(-244.4) + 1×(-284.7) − 4×(-92.4) − 3×(-106.2) ≈ -85 ± 13 kcal/mol

Ga2S3 + Nd2O3 → Ga2O3 + Nd2S3
Formation energies (kcal/mol): Ga2S3 -100; Nd2O3 -432; Ga2O3 -263; Nd2S3 -279.
ΔE = 1×(-263) + 1×(-279) − 1×(-100) − 1×(-432) = -10 ± 5 kcal/mol

2 AlF3 + Nd2S3 → Al2S3 + 2 NdF3
Formation energies (kcal/mol): AlF3 -362.1; Nd2S3 -279.2; Al2S3 -152.5; NdF3 -406.1.
ΔE = 1×(-152.5) + 2×(-406.1) − 2×(-362.1) − 1×(-279.2) ≈ 39 ± 7 kcal/mol

2 ZnF2 + ZrSe2 → 2 ZnSe + ZrF4
Formation energies (kcal/mol): ZnF2 -184.6; ZrSe2 -105.2; ZnSe -42.6; ZrF4 -458.6.
ΔE = 2×(-42.6) + 1×(-458.6) − 2×(-184.6) − 1×(-105.2) ≈ -69 ± 6 kcal/mol

MgI2 + ZnO → MgO + ZnI2
Formation energies (kcal/mol): MgI2 -88; ZnO -84; MgO -144; ZnI2 -52.
ΔE = 1×(-144) + 1×(-52) − 1×(-88) − 1×(-84) = -24 ± 1.9 kcal/mol

2 ScN + Lu2Se3 → Sc2Se3 + 2 LuN
Formation energies (kcal/mol): ScN -98.50; Lu2Se3 -244.39; Sc2Se3 -227.13; LuN -92.41.
ΔE = 1×(-227.13) + 2×(-92.41) − 2×(-98.50) − 1×(-244.39) ≈ 29 ± 7 kcal/mol

3 BeF2 + 2 YN → Be3N2 + 2 YF3
Formation energies (kcal/mol): BeF2 -247.4; YN -88.9; Be3N2 -143.6; YF3 -414.5.
ΔE = 1×(-143.6) + 2×(-414.5) − 3×(-247.4) − 2×(-88.9) ≈ -53 ± 10 kcal/mol


3 Ag2Te + 2 NdF3 → 6 AgF + Nd2Te3   14.94 ± 0.5 eV
3 CaF2 + Y2O3 → 3 CaO + 2 YF3   2.57 ± 0.2 eV
4 Ag3N + 3 HfS2 → 6 Ag2S + Hf3N4   -11.39 ± 0.9 eV
K3N + AlF3 → 3 KF + AlN   -7.15 ± 0.3 eV
3 Ag2Se + 2 GdCl3 → 6 AgCl + Gd2Se3   3.59 ± 0.5 eV
3 Rb2Se + Lu2O3 → 3 Rb2O + Lu2Se3   10.45 ± 0.4 eV
3 CdBr2 + Gd2Se3 → 3 CdSe + 2 GdBr3   -1.01 ± 0.4 eV
2 CsBr + CaO → Cs2O + CaBr2   4.40 ± 0.1 eV
3 ZnO + 2 YN → Zn3N2 + Y2O3   -1.51 ± 0.3 eV
2 K3N + 3 CaSe → 3 K2Se + Ca3N2   -5.71 ± 0.5 eV


Be3N2 + 3 CaO → 3 BeO + Ca3N2   2.78 ± 0.4 eV
3 Li2Te + 2 GaF3 → 6 LiF + Ga2Te3   -6.25 ± 0.5 eV
2 SrI2 + HfTe2 → 2 SrTe + HfI4   1.51 ± 0.3 eV
3 CdS + 2 YN → Cd3N2 + Y2S3   2.70 ± 0.3 eV
Sc2S3 + 2 LuN → 2 ScN + Lu2S3   -1.14 ± 0.3 eV
Rb2Se + ZnCl2 → 2 RbCl + ZnSe   -2.78 ± 0.18 eV
K2O + MgBr2 → 2 KBr + MgO   -5.34 ± 0.1 eV
La2O3 + Nd2Se3 → La2Se3 + Nd2O3   -0.64 ± 0.3 eV


2 CaI2 + ZrO2 -> 2 CaO + ZrI4
Formation energies (eV): CaI2 -5.569; ZrO2 -11.399; CaO -6.584; ZrI4 -5.165.
ΔE = 2×(-6.584) + 1×(-5.165) − 2×(-5.569) − 1×(-11.399) ≈ 4.20 ± 0.15 eV

2 LaBr3 + Nd2O3 -> La2O3 + 2 NdBr3
Formation energies (eV): LaBr3 -9.17; Nd2O3 -18.72; La2O3 -18.57; NdBr3 -8.72.
ΔE = 1×(-18.57) + 2×(-8.72) − 2×(-9.17) − 1×(-18.72) = 1.05 ± 0.2 eV